# Crystal structures of LiMg6Sn (calculated, ±5 kJ/mol)

1) Amm2, 175.9 Å³ per formula unit, relative energy 1.7 kJ/mol; a = 5.089 Å, b = 6.268 Å, c = 11.028 Å
   Li (0.500, 0.500, 0.167): 10 Mg at 3.11–3.20 Å, 2 Sn at 3.13 Å
   Mg (0.500, 0.252, 0.416): 8 Mg at 3.10–3.16 Å, 2 Li at 3.15–3.20 Å, 2 Sn at 3.17 Å
   Mg (0.000, 0.746, 0.084): 8 Mg at 3.08–3.20 Å, 2 Li at 3.11 Å, 2 Sn at 3.14 Å
   Mg (0.000, 0.000, 0.335): 10 Mg at 3.12–3.20 Å, 2 Sn at 3.15 Å
   Mg (0.000, 0.500, 0.332): 10 Mg at 3.12–3.20 Å, 2 Li at 3.13 Å
   Sn (0.500, 0.000, 0.166): 2 Li at 3.13 Å, 10 Mg at 3.14–3.17 Å
2) Amm2, 175.5 Å³ per formula unit, relative energy 0.0 kJ/mol; a = 5.060 Å, b = 6.344 Å, c = 10.931 Å
   Li (0.500, 0.500, 0.167): 2 Sn at 3.09 Å, 10 Mg at 3.11–3.17 Å
   Mg (0.000, 0.251, 0.085): 2 Sn at 3.11–3.21 Å, 2 Li at 3.11 Å, 8 Mg at 3.12–3.19 Å
   Mg (0.000, 0.500, 0.832): 10 Mg at 3.12–3.18 Å, 2 Sn at 3.17 Å
   Mg (0.500, 0.252, 0.917): 8 Mg at 3.12–3.19 Å, 2 Sn at 3.14 Å, 2 Li at 3.15 Å
   Mg (0.500, 0.500, 0.665): 10 Mg at 3.12–3.18 Å, 2 Li at 3.17 Å
   Sn (0.000, 0.500, 0.330): 2 Li at 3.09 Å, 10 Mg at 3.11–3.21 Å

* * *

# Crystal structures of LiMg6V (±7 meV/atom)

1) P4/mmm, 166.2 Å³ per formula unit, relative energy 3 meV/atom; a = 6.210 Å, c = 4.309 Å
   Li (0.000, 0.000, 0.000): 12 Mg at 3.11–3.13 Å
   Mg (0.500, 0.000, 0.000): 8 Mg at 3.08 Å, 2 V at 3.11 Å, 2 Li at 3.11 Å
   Mg (0.258, 0.258, 0.500): 8 Mg at 3.00–3.21 Å, 2 V at 3.03 Å, 2 Li at 3.13 Å
   V (0.500, 0.500, 0.000): 12 Mg at 3.03–3.11 Å

2) P-6m2, 166.4 Å³ per formula unit, relative energy 0 meV/atom; a = 6.204 Å, c = 4.990 Å
   Li (0.000, 0.000, 0.500): 12 Mg at 3.07–3.10 Å
   Mg (0.668, 0.834, 0.000): 2 Li at 3.07 Å, 8 Mg at 3.09–3.11 Å, 2 V at 3.10 Å
   Mg (0.987, 0.494, 0.500): 8 Mg at 2.98–3.22 Å, 2 V at 3.03 Å, 2 Li at 3.10 Å
   V (0.667, 0.333, 0.000): 12 Mg at 3.03–3.10 Å

* * *

# Crystal structures of LiMg6W (±1.2 kcal/mol)

A) P4/mmm, 158.9 Å³ per formula unit, relative energy 0.0 kcal/mol; a = 6.034 Å, c = 4.363 Å
   Li (0.000, 0.000, 0.000): 12 Mg at 3.02–3.13 Å
   Mg (0.000, 0.500, 0.000): 2 W at 3.02 Å, 2 Li at 3.02 Å, 8 Mg at 3.05 Å
   Mg (0.263, 0.263, 0.500): 8 Mg at 2.86–3.18 Å, 2 W at 2.97 Å, 2 Li at 3.13 Å
   W (0.500, 0.500, 0.000): 12 Mg at 2.97–3.02 Å

B) P-6m2, 158.0 Å³ per formula unit, relative energy 0.7 kcal/mol; a = 6.093 Å, c = 4.913 Å
   Li (0.667, 0.333, 0.500): 12 Mg at 3.02–3.05 Å
   Mg (0.156, 0.312, 0.500): 8 Mg at 2.85–3.24 Å, 2 W at 2.96 Å, 2 Li at 3.05 Å
   Mg (0.500, 0.001, 0.000): 2 Li at 3.02 Å, 8 Mg at 3.04–3.06 Å, 2 W at 3.05 Å
   W (0.000, 0.000, 0.000): 12 Mg at 2.96–3.05 Å

* * *

# Crystal structures of LiMg6Y (±7 meV/atom)

A) Amm2, 191.9 Å³ per formula unit, energy above the lowest 11 meV/atom
   Li: 8 Mg at 3.15–3.22 Å, 2 Y at 3.29 Å
   Y: 10 Mg at 3.21–3.31 Å, 2 Li at 3.29 Å
   Mg: 8 Mg at 3.15–3.42 Å, 1 Li at 3.15 Å, 2 Y at 3.27–3.31 Å
   Mg: 8 Mg at 3.15–3.39 Å, 2 Li at 3.15 Å, 2 Y at 3.22 Å
   Mg: 10 Mg at 3.16–3.35 Å, 2 Y at 3.21 Å
   Mg: 2 Li at 3.22 Å, 10 Mg at 3.25–3.32 Å
B) Amm2, 190.7 Å³ per formula unit, energy above the lowest 0 meV/atom
   Li: 8 Mg at 3.16–3.21 Å, 2 Y at 3.17 Å
   Y: 2 Li at 3.17 Å, 10 Mg at 3.21–3.38 Å
   Mg: 8 Mg at 3.10–3.50 Å, 2 Li at 3.16 Å, 2 Y at 3.28–3.38 Å
   Mg: 10 Mg at 3.16–3.50 Å, 2 Y at 3.21 Å
   Mg: 8 Mg at 3.10–3.38 Å, 1 Li at 3.19 Å, 2 Y at 3.23 Å
   Mg: 10 Mg at 3.17–3.38 Å, 2 Li at 3.21 Å